Crystal structures (computed, ±0.05 eV/atom)

Yb2AgSn
Space group Fm-3m (No. 225), 16 atoms in the conventional cell
Cell: a = 7.422 Å
Yb ×8 at 0.2500 0.7500 0.7500; neighbours 4 Ag at 3.21 Å, 4 Sn at 3.21 Å, 6 Yb at 3.71 Å
Ag ×4 at 0.0000 0.0000 0.5000; neighbours 8 Yb at 3.21 Å
Sn ×4 at 0.5000 0.0000 0.5000; neighbours 8 Yb at 3.21 Å
Volume 102.2 Å³ per formula unit, formation energy -0.559 eV/atom
Same arrangement of atoms: LiHo2Ru, Pm2CuGe, Pm2HgGe, LiPm2Ir

CaC4O4
Space group I4_1/amd (No. 141), 36 atoms in the conventional cell, origin choice 2
Cell: a = 6.877 Å, c = 10.208 Å
Ca ×4 at 0.5000 0.7500 0.8750; neighbours 8 O at 2.34–2.69 Å
C ×8 at 0.0000 0.2500 0.9341; neighbours 2 C at 1.21–1.45 Å
C ×8 at 0.0000 0.2500 0.0763; neighbours 2 O at 1.25 Å, 1 C at 1.45 Å
O ×16 at 0.1600 0.2500 0.1347; neighbours 1 C at 1.25 Å, 2 Ca at 2.34–2.69 Å
Volume 120.7 Å³ per formula unit, formation energy -1.295 eV/atom